Crystal structures (computed, from a machine-learned potential, ±3 kJ/mol per atom)

Li4Bi2C4SO16
Space group P1 (No. 1), 54 atoms in the conventional cell
Cell: a = 8.671 Å, b = 9.588 Å, c = 9.632 Å, α = 117.38 °, β = 92.98 °, γ = 111.72 °
Li ×1; neighbours 4 O at 1.90–2.19 Å
Li ×1; neighbours 4 O at 1.94–2.01 Å
Li ×1; neighbours 5 O at 1.91–2.42 Å
Li ×1; neighbours 4 O at 1.91–2.11 Å
Li ×1; neighbours 4 O at 1.89–2.26 Å
Li ×1; neighbours 4 O at 1.84–1.93 Å
Li ×1; neighbours 5 O at 1.98–2.18 Å
Li ×1; neighbours 5 O at 2.01–2.22 Å
Bi ×1; neighbours 7 O at 2.21–2.70 Å
Bi ×1; neighbours 8 O at 2.24–2.83 Å
Bi ×1; neighbours 8 O at 2.32–2.59 Å
Bi ×1; neighbours 8 O at 2.21–2.89 Å
C ×1; neighbours 3 O at 1.25–1.31 Å
C ×1; neighbours 3 O at 1.28 Å
C ×1; neighbours 3 O at 1.26–1.30 Å
C ×1; neighbours 3 O at 1.24–1.31 Å
C ×1; neighbours 3 O at 1.27–1.30 Å
C ×1; neighbours 3 O at 1.25–1.30 Å
C ×1; neighbours 3 O at 1.28 Å
C ×1; neighbours 3 O at 1.28–1.30 Å
S ×1; neighbours 4 O at 1.45–1.49 Å
S ×1; neighbours 4 O at 1.46–1.50 Å
O ×1; neighbours 1 C at 1.31 Å, 1 Li at 2.02 Å, 1 Bi at 2.32 Å
O ×1; neighbours 1 S at 1.48 Å, 2 Li at 1.97–2.04 Å
O ×1; neighbours 1 C at 1.25 Å, 1 Li at 1.91 Å, 1 Bi at 2.79 Å
O ×1; neighbours 1 C at 1.28 Å, 2 Bi at 2.56–2.60 Å
O ×1; neighbours 1 C at 1.30 Å, 1 Li at 2.00 Å, 1 Bi at 2.26 Å
O ×1; neighbours 1 C at 1.28 Å, 2 Li at 1.99–2.19 Å, 1 Bi at 2.56 Å
O ×1; neighbours 1 S at 1.49 Å, 3 Li at 1.94–2.18 Å
O ×1; neighbours 1 S at 1.45 Å, 1 Li at 2.01 Å
O ×1; neighbours 1 C at 1.30 Å, 1 Li at 2.26 Å, 2 Bi at 2.30–2.89 Å
O ×1; neighbours 1 C at 1.31 Å, 1 Li at 2.42 Å, 2 Bi at 2.51–2.58 Å
O ×1; neighbours 1 C at 1.29 Å, 1 Li at 2.11 Å, 1 Bi at 2.28 Å
O ×1; neighbours 1 S at 1.48 Å, 2 Li at 1.91–2.05 Å
O ×1; neighbours 1 C at 1.29 Å, 2 Bi at 2.42–2.70 Å
O ×1; neighbours 1 C at 1.31 Å, 1 Li at 1.98 Å, 1 Bi at 2.24 Å
O ×1; neighbours 1 C at 1.30 Å, 1 Bi at 2.21 Å
O ×1; neighbours 1 C at 1.28 Å, 1 Li at 1.94 Å, 1 Bi at 2.41 Å
O ×1; neighbours 1 C at 1.24 Å, 2 Li at 2.01–2.03 Å
O ×1; neighbours 1 C at 1.28 Å, 2 Li at 2.04–2.12 Å, 1 Bi at 2.63 Å
O ×1; neighbours 1 C at 1.30 Å, 2 Bi at 2.21–2.66 Å
O ×1; neighbours 1 C at 1.30 Å, 2 Bi at 2.29–2.83 Å
O ×1; neighbours 1 S at 1.46 Å, 1 Li at 1.94 Å
O ×1; neighbours 1 C at 1.28 Å, 2 Bi at 2.42–2.57 Å
O ×1; neighbours 1 C at 1.27 Å, 1 Li at 1.93 Å, 1 Bi at 2.35 Å
O ×1; neighbours 1 C at 1.26 Å, 2 Li at 1.84–1.98 Å
O ×1; neighbours 1 S at 1.46 Å, 1 Li at 1.89 Å
O ×1; neighbours 1 S at 1.48 Å, 2 Li at 1.90–2.01 Å
O ×1; neighbours 1 C at 1.29 Å, 1 Li at 2.22 Å, 2 Bi at 2.44–2.56 Å
O ×1; neighbours 1 C at 1.25 Å, 1 Li at 1.99 Å, 1 Bi at 2.63 Å
O ×1; neighbours 1 C at 1.28 Å, 1 Li at 1.98 Å, 1 Bi at 2.27 Å
O ×1; neighbours 1 C at 1.30 Å, 1 Li at 1.89 Å, 1 Bi at 2.28 Å
O ×1; neighbours 1 S at 1.50 Å, 1 Li at 1.86 Å, 1 Bi at 2.59 Å
O ×1; neighbours 1 C at 1.28 Å, 1 Li at 2.03 Å, 1 Bi at 2.42 Å
Volume 318.1 Å³ per formula unit, formation energy -4437 kJ/mol

K3ScCl6
Space group Fm-3m (No. 225), 40 atoms in the conventional cell
Cell: a = 10.684 Å
K ×8; neighbours 12 Cl at 3.78 Å
K ×4; neighbours 6 Cl at 2.88 Å
Sc ×4; neighbours 6 Cl at 2.46 Å
Cl ×24; neighbours 1 Sc at 2.46 Å, 5 K at 2.88–3.78 Å
Volume 304.9 Å³ per formula unit, formation energy -2239 kJ/mol
Same arrangement of atoms: Cs3GaCl6, K3YCl6, Rb3SmF6, Rb3NdCl6

* * *

Crystal structure (±5 kJ/mol per atom)

CeMn4Co8
Space group I4/mmm (No. 139), 26 atoms in the conventional cell
Cell: a = 8.411 Å, c = 4.634 Å
Ce ×2; neighbours 12 Co at 3.01–3.03 Å, 8 Mn at 3.19 Å, 2 Ce at 4.63 Å
Mn ×8; neighbours 2 Mn at 2.32 Å, 8 Co at 2.41–2.57 Å, 2 Ce at 3.19 Å
Co ×8; neighbours 9 Co at 2.35–2.85 Å, 4 Mn at 2.57 Å, 1 Ce at 3.03 Å
Co ×8; neighbours 4 Mn at 2.41 Å, 6 Co at 2.57–2.71 Å, 2 Ce at 3.01 Å
Volume 163.9 Å³ per formula unit, formation energy 27 kJ/mol
Same arrangement of atoms: NdMn4Co8, PrMn4Co8